Relaxed crystal structure (computed, from a machine-learned potential, ±0.7 kcal/mol per atom)

BaRe2C3N6O11
Space group P2_1/c (No. 14), 92 atoms in the conventional cell
Cell: a = 13.380 Å, b = 7.251 Å, c = 14.896 Å, β = 90.81 °
Ba ×4 at 0.3566 0.5869 0.9065; neighbours 10 O at 2.59–3.24 Å
Re ×4 at 0.1848 0.0637 0.9241; neighbours 4 O at 1.71–1.75 Å
Re ×4 at 0.4667 0.6131 0.6438; neighbours 4 O at 1.73 Å
C ×4 at 0.1053 0.4229 0.7151; neighbours 2 N at 1.23–1.37 Å, 1 O at 1.40 Å
C ×4 at 0.1319 0.8924 0.5681; neighbours 1 O at 1.20 Å, 2 N at 1.36 Å
C ×4 at 0.3619 0.1335 0.6241; neighbours 1 O at 1.20 Å, 2 N at 1.36 Å
N ×4 at 0.1397 0.6008 0.7148; neighbours 1 C at 1.37 Å, 1 O at 1.45 Å
N ×4 at 0.2982 0.2757 0.6397; neighbours 1 N at 1.32 Å, 1 C at 1.36 Å
N ×4 at 0.0576 0.9018 0.6299; neighbours 1 N at 1.32 Å, 1 C at 1.37 Å
N ×4 at 0.3023 0.1381 0.6977; neighbours 1 N at 1.32 Å, 1 C at 1.37 Å
N ×4 at 0.9360 0.7882 0.8194; neighbours 1 C at 1.23 Å
N ×4 at 0.9656 0.1443 0.4532; neighbours 1 N at 1.32 Å, 1 C at 1.36 Å
O ×4 at 0.4841 0.8929 0.8546; neighbours 1 Re at 1.73 Å, 1 Ba at 2.91 Å
O ×4 at 0.8435 0.9841 0.7078; neighbours 1 C at 1.40 Å, 1 N at 1.45 Å, 1 Ba at 3.24 Å
O ×4 at 0.2177 0.9085 0.5479; neighbours 1 C at 1.20 Å, 1 Ba at 2.83 Å
O ×4 at 0.4132 0.6585 0.5399; neighbours 1 Re at 1.73 Å, 1 Ba at 2.81 Å
O ×4 at 0.4404 0.2724 0.8321; neighbours 1 Re at 1.73 Å, 1 Ba at 2.78 Å
O ×4 at 0.3765 0.6264 0.7259; neighbours 1 Re at 1.73 Å, 1 Ba at 2.72 Å
O ×4 at 0.2603 0.2436 0.4448; neighbours 1 Re at 1.75 Å, 1 Ba at 2.78 Å
O ×4 at 0.1334 0.9890 0.0228; neighbours 1 Re at 1.72 Å
O ×4 at 0.9090 0.6220 0.6502; neighbours 1 Re at 1.71 Å
O ×4 at 0.4238 0.0591 0.5793; neighbours 1 C at 1.20 Å, 2 Ba at 2.91–2.95 Å
O ×4 at 0.2535 0.8841 0.8778; neighbours 1 Re at 1.74 Å, 1 Ba at 2.59 Å
Volume 361.3 Å³ per formula unit, formation energy -285 kcal/mol

---

Crystal structures of Ba2CaReO6 (±6 kJ/mol)

1) I4/m, 144.9 Å³ per formula unit, energy above the lowest 0.0 kJ/mol; a = 5.884 Å, c = 8.370 Å
   Ba (0.000, 0.500, 0.250): 12 O at 2.84–3.08 Å
   Ca (0.000, 0.000, 0.500): 6 O at 2.26 Å
   Re (0.500, 0.500, 0.500): 6 O at 1.91 Å
   O (0.291, 0.251, 0.500): 1 Re at 1.91 Å, 1 Ca at 2.26 Å, 4 Ba at 2.84–3.08 Å
   O (0.000, 0.000, 0.230): 1 Re at 1.92 Å, 1 Ca at 2.26 Å, 4 Ba at 2.95 Å

2) Fm-3m, 144.9 Å³ per formula unit, energy above the lowest 0.5 kJ/mol; a = 8.337 Å
   Ba (0.250, 0.750, 0.250): 12 O at 2.95 Å
   Ca (0.500, 0.000, 0.000): 6 O at 2.26 Å
   Re (0.000, 0.000, 0.000): 6 O at 1.91 Å
   O (0.500, 0.229, 0.500): 1 Re at 1.91 Å, 1 Ca at 2.26 Å, 4 Ba at 2.95 Å

---

Crystal structures of BaReH7 (±7 meV/atom)

1) P2_1/m, 85.3 Å³ per formula unit, relative energy 0 meV/atom; a = 3.627 Å, b = 9.854 Å, c = 4.866 Å, β = 101.3 °
   Ba (0.000, 0.500, 0.000): 18 H at 2.65–3.16 Å
   Re (0.578, 0.750, 0.463): 8 H at 1.66–1.93 Å
   H (0.503, 0.750, 0.107): 1 Re at 1.70 Å, 4 Ba at 3.05–3.16 Å
   H (0.617, 0.917, 0.382): 1 Re at 1.70 Å, 3 Ba at 2.66–3.16 Å
   H (0.454, 0.851, 0.708): 1 Re at 1.68 Å, 2 Ba at 2.65–2.80 Å
   H (0.037, 0.750, 0.354): 2 Re at 1.84–1.93 Å, 2 Ba at 3.00 Å
   H (0.924, 0.750, 0.742): 1 Re at 1.66 Å, 2 Ba at 2.75 Å
2) P2_1/m, 85.1 Å³ per formula unit, relative energy 8 meV/atom; a = 3.527 Å, b = 9.582 Å, c = 5.039 Å, β = 90.9 °
   Ba (0.000, 0.500, 0.000): 16 H at 2.56–3.27 Å
   Re (0.453, 0.750, 0.476): 9 H at 1.69–2.26 Å
   H (0.405, 0.750, 0.142): 1 Re at 1.69 Å, 4 Ba at 2.87–3.27 Å
   H (0.517, 0.912, 0.357): 1 Re at 1.69 Å, 2 Ba at 2.63–2.67 Å
   H (0.042, 0.843, 0.479): 2 Re at 1.70–2.26 Å, 2 Ba at 2.85–3.03 Å
   H (0.501, 0.856, 0.748): 1 Re at 1.71 Å, 2 Ba at 2.56–2.59 Å

---

Isostructural Ba2EReO6, E = La, Nd, Eu, Ho, Er, Tm and Yb, Fm-3m (No. 225) (±0.03 eV/atom)

| compound | a (Å) | volume per formula unit (Å³) | energy of formation (eV/atom) |
| --- | --- | --- | --- |
| Ba2LaReO6 | 8.584 | 158.1 | -2.810 |
| Ba2NdReO6 | 8.486 | 152.8 | -2.858 |
| Ba2EuReO6 | 8.424 | 149.4 | -2.792 |
| Ba2HoReO6 | 8.347 | 145.4 | -2.943 |
| Ba2ErReO6 | 8.331 | 144.6 | -2.953 |
| Ba2TmReO6 | 8.313 | 143.6 | -2.957 |
| Ba2YbReO6 | 8.295 | 142.7 | -2.895 |

---

Crystal structures of Bi3ReO8 (±7 meV/atom)

A) I2_13, 191.2 Å³ per formula unit, relative energy 3 meV/atom; a = 11.521 Å
   Re: 4 O at 1.73–1.74 Å
   Bi: 6 O at 2.10–2.85 Å
   O: 0 to 1 Re at 1.73–1.74 Å, 0 to 4 Bi at 2.10–2.85 Å

B) P2_13, 193.2 Å³ per formula unit, relative energy 0 meV/atom; a = 11.561 Å
   Re: 4 O at 1.72–1.76 Å
   Bi: 5 O at 2.11–2.81 Å
   O: 0 to 4 Bi at 2.11–2.81 Å, 0 to 1 Re at 1.72–1.76 Å

---

Crystal structures of Re3Br9O2

a) P-1, 365.8 Å³ per formula unit, relative energy 0 meV/atom; a = 9.096 Å, b = 9.145 Å, c = 9.234 Å, α = 84.6 °, β = 73.6 °, γ = 84.6 °
   Re: 0 to 1 O at 1.65 Å, 4 to 5 Br at 2.44–3.04 Å, 0 to 1 Re at 2.28 Å
   Br: 1 to 2 Re at 2.44–3.04 Å, 0 to 1 O at 1.73 Å
   O: 0 to 1 Br at 1.73 Å, 0 to 1 Re at 1.65 Å

b) P-1, 367.6 Å³ per formula unit, relative energy 0 meV/atom; a = 9.083 Å, b = 9.203 Å, c = 9.212 Å, α = 74.0 °, β = 85.0 °, γ = 84.4 °
   Re: 0 to 1 O at 1.65 Å, 4 to 5 Br at 2.44–3.14 Å, 0 to 1 Re at 2.28 Å
   Br: 0 to 1 O at 1.72 Å, 1 to 2 Re at 2.44–3.14 Å
   O: 0 to 1 Re at 1.65 Å, 0 to 1 Br at 1.72 Å

---

Relaxed crystal structures (±0.7 kcal/mol per atom)

### ReTe2Br4
Space group I-4 (No. 82), 56 atoms in the conventional cell
Cell: a = 11.163 Å, c = 13.983 Å
Re ×8; neighbours 4 Te at 2.60–2.73 Å, 2 Br at 2.64 Å, 1 Re at 2.79 Å
Te ×8; neighbours 4 Br at 2.52–2.93 Å, 1 Re at 2.73 Å
Te ×8; neighbours 3 Re at 2.60–2.62 Å
Br ×8; neighbours 1 Te at 2.55 Å
Br ×8; neighbours 1 Re at 2.64 Å, 1 Te at 2.93 Å
Br ×8; neighbours 1 Re at 2.64 Å, 1 Te at 2.92 Å
Br ×8; neighbours 1 Te at 2.52 Å
Volume 217.8 Å³ per formula unit, formation energy -57 kcal/mol

---

### Tm
Space group R-3m (No. 166), 9 atoms in the conventional cell
Cell: a = 3.493 Å, c = 25.221 Å
Tm ×3; neighbours 12 Tm at 3.46–3.49 Å
Tm ×6; neighbours 12 Tm at 3.43–3.49 Å
Volume 29.6 Å³ per formula unit, formation energy 0 kcal/mol

---

### H2
Space group C2/m (No. 12), 8 atoms in the conventional cell
Cell: a = 5.623 Å, b = 3.370 Å, c = 6.639 Å, β = 90.05 °
H ×4; neighbours 1 H at 0.73 Å
H ×4
Volume 31.4 Å³ per formula unit, formation energy 0 kcal/mol

---

### LiCrPO5
Space group P-1 (No. 2), 16 atoms in the conventional cell
Cell: a = 5.133 Å, b = 5.215 Å, c = 6.896 Å, α = 107.37 °, β = 107.04 °, γ = 97.79 °
Li ×2; neighbours 5 O at 2.01–2.19 Å
Cr ×1; neighbours 6 O at 1.70–1.97 Å
Cr ×1; neighbours 6 O at 1.90–1.97 Å
P ×2; neighbours 4 O at 1.52–1.54 Å
O ×2; neighbours 1 P at 1.52 Å, 1 Cr at 1.93 Å, 1 Li at 2.19 Å
O ×2; neighbours 1 P at 1.54 Å, 1 Cr at 1.97 Å, 1 Li at 2.07 Å
O ×2; neighbours 1 P at 1.54 Å, 1 Cr at 1.97 Å, 1 Li at 2.01 Å
O ×2; neighbours 2 Cr at 1.70–1.90 Å, 1 Li at 2.04 Å
O ×2; neighbours 1 P at 1.54 Å, 1 Cr at 1.95 Å, 1 Li at 2.13 Å
Volume 81.7 Å³ per formula unit, formation energy -439 kcal/mol

---

Relaxed crystal structures (±0.03 eV/atom)

Re3NBr10
Space group P-1 (No. 2), 28 atoms in the conventional cell
Cell: a = 8.982 Å, b = 8.982 Å, c = 11.078 Å, α = 76.66 °, β = 76.67 °, γ = 72.26 °
Re ×2 at 0.7366 0.7365 0.7895
Re ×2 at 0.7979 0.5669 0.6300
Re ×2 at 0.5669 0.7979 0.6300
Br ×2 at 0.6766 0.3530 0.7338
Br ×2 at 0.3530 0.6766 0.7338
Br ×2 at 0.9970 0.3147 0.5211
Br ×2 at 0.3147 0.9971 0.5211
Br ×2 at 0.5874 0.5874 0.9958
Br ×2 at 0.9087 0.9086 0.7008
Br ×2 at 0.9721 0.4942 0.7963
Br ×2 at 0.4942 0.9720 0.7963
Br ×2 at 0.3653 0.3652 0.5439
Br ×2 at 0.7741 0.7741 0.0064
N ×2 at 0.9478 0.0516 0.0012
Volume 407.9 Å³ per formula unit, formation energy -0.278 eV/atom

ReN2Br6
Space group Fm-3m (No. 225), 36 atoms in the conventional cell
Cell: a = 9.928 Å
Re ×4 at 0.5000 0.5000 0.5000
Br ×24 at 0.7453 0.5000 0.5000
N ×8 at 0.7500 0.7500 0.7500
Volume 244.7 Å³ per formula unit, formation energy 0.986 eV/atom
Same arrangement of atoms: PtCl6O2, PtN2Cl6

---

Crystal structures of Re3Se2Br5 (±1.5 kcal/mol)

a) P1, 279.5 Å³ per formula unit, energy above the lowest 18.9 kcal/mol; a = 9.270 Å, b = 9.391 Å, c = 13.114 Å, α = 83.2 °, β = 82.5 °, γ = 83.2 °
   Re: 2 to 4 Br at 2.45–2.70 Å, 1 to 3 Se at 2.46–2.52 Å, 4 Re at 2.47–2.65 Å
   Se: 1 to 3 Re at 2.46–2.52 Å, 0 to 1 Br at 2.31 Å
   Br: 0 to 3 Re at 2.45–2.70 Å, 0 to 1 Se at 2.31 Å

b) P1, 269.6 Å³ per formula unit, energy above the lowest 0.0 kcal/mol; a = 9.153 Å, b = 9.287 Å, c = 12.924 Å, α = 83.5 °, β = 84.3 °, γ = 82.5 °
   Re: 2 to 4 Br at 2.47–2.63 Å, 1 to 3 Se at 2.47–2.52 Å, 4 Re at 2.60–2.66 Å
   Se: 3 Re at 2.47–2.52 Å
   Br: 1 to 3 Re at 2.47–2.63 Å

---

Crystal structures of ReC2 (±0.5 kcal/mol)

1) P4/mmm, 27.1 Å³ per formula unit, energy above the lowest 29.1 kcal/mol
   Re: 8 C at 2.24 Å, 8 Re at 2.67–3.77 Å
   C: 1 C at 1.41 Å, 4 Re at 2.24 Å

2) P6_3/mmc, 28.5 Å³ per formula unit, energy above the lowest 0.0 kcal/mol
   Re: 6 C at 2.12 Å, 6 Re at 2.86 Å
   C: 1 C at 1.38 Å, 3 Re at 2.12 Å

3) P-6m2, 28.5 Å³ per formula unit, energy above the lowest 1.6 kcal/mol
   Re: 6 C at 2.12 Å, 6 Re at 2.85 Å
   C: 1 C at 1.38 Å, 3 Re at 2.12 Å

4) I4/mmm, 25.5 Å³ per formula unit, energy above the lowest 72.0 kcal/mol
   Re: 10 C at 2.23 Å, 4 Re at 2.77 Å
   C: 5 Re at 2.23 Å